Crystal structures (calculated, from a machine-learned potential, ±0.9 kcal/mol per atom)

YPaO4
Space group P4/mmm (No. 123), 6 atoms in the conventional cell
Cell: a = 3.771 Å, c = 5.343 Å
Y ×1 at 0.0000 0.0000 0.0000; neighbours 8 O at 2.34 Å
Pa ×1 at 0.5000 0.5000 0.5000; neighbours 8 O at 2.28 Å
O ×4 at 0.5000 0.0000 0.7403; neighbours 2 Pa at 2.28 Å, 2 Y at 2.34 Å
Volume 76.0 Å³ per formula unit, formation energy -568 kcal/mol
Same arrangement of atoms: Na4TeSe, NaErF4, EuPaO4, ErPaO4

YbPaO4
Space group I4_1/amd (No. 141), 24 atoms in the conventional cell, origin choice 2
Cell: a = 5.302 Å, c = 10.616 Å
Yb ×4 at 0.0000 0.2500 0.8750; neighbours 8 O at 2.32 Å
Pa ×4 at 0.5000 0.7500 0.8750; neighbours 8 O at 2.28 Å
O ×16 at 0.7566 0.0000 0.5000; neighbours 2 Pa at 2.28 Å, 2 Yb at 2.32 Å
Volume 74.6 Å³ per formula unit, formation energy -549 kcal/mol
Same arrangement of atoms: YUO4, PuPaO4, TbPaO4, TmPaO4

YbPaO4
Space group P4/mmm (No. 123), 6 atoms in the conventional cell
Cell: a = 3.754 Å, c = 5.290 Å
Yb ×1 at 0.5000 0.5000 0.0000; neighbours 8 O at 2.32 Å
Pa ×1 at 0.0000 0.0000 0.5000; neighbours 8 O at 2.28 Å
O ×4 at 0.0000 0.5000 0.7436; neighbours 2 Pa at 2.28 Å, 2 Yb at 2.32 Å
Volume 74.6 Å³ per formula unit, formation energy -549 kcal/mol
Same arrangement of atoms: MgTiF4, LaPaO4, HoTaO4, CaSnF4

PbO2
Space group Fm-3m (No. 225), 12 atoms in the conventional cell
Cell: a = 5.263 Å
Pb ×4 at 0.0000 0.0000 0.0000; neighbours 8 O at 2.28 Å
O ×8 at 0.2500 0.2500 0.2500; neighbours 4 Pb at 2.28 Å
Volume 36.4 Å³ per formula unit, formation energy -55 kcal/mol
Same arrangement of atoms: SnO2, Li2S, DyH2, ZrO2